# Crystal structures (calculated, ±0.7 kcal/mol per atom)

### KNaS2O7
Space group P-1 (No. 2), 22 atoms in the conventional cell
Cell: a = 5.851 Å, b = 7.114 Å, c = 7.316 Å, α = 100.90 °, β = 90.75 °, γ = 95.44 °
K ×2 at 0.2162 0.7785 0.4326; neighbours 10 O at 2.66–3.45 Å
Na ×2 at 0.1957 0.6478 0.9005; neighbours 6 O at 2.26–2.61 Å
S ×2 at 0.7015 0.7208 0.6921; neighbours 4 O at 1.44–1.63 Å
S ×2 at 0.7202 0.8305 0.0961; neighbours 4 O at 1.43–1.63 Å
O ×2 at 0.7317 0.8779 0.8864; neighbours 2 S at 1.63 Å
O ×2 at 0.5092 0.2551 0.8858; neighbours 1 S at 1.44 Å, 1 Na at 2.28 Å, 1 K at 2.83 Å
O ×2 at 0.8939 0.6995 0.1066; neighbours 1 S at 1.45 Å, 2 Na at 2.35–2.47 Å, 1 K at 2.96 Å
O ×2 at 0.5206 0.3843 0.3058; neighbours 1 S at 1.44 Å, 1 Na at 2.26 Å, 2 K at 2.91–3.45 Å
O ×2 at 0.1097 0.3966 0.3085; neighbours 1 S at 1.45 Å, 1 Na at 2.30 Å, 2 K at 2.71–3.05 Å
O ×2 at 0.2799 0.1553 0.4423; neighbours 1 S at 1.44 Å, 3 K at 2.66–3.11 Å
O ×2 at 0.2253 0.9797 0.7964; neighbours 1 S at 1.43 Å, 1 Na at 2.61 Å, 1 K at 2.77 Å
Volume 148.8 Å³ per formula unit, formation energy -479 kcal/mol

### ZnB3O9
Space group P1 (No. 1), 52 atoms in the conventional cell
Cell: a = 6.912 Å, b = 8.612 Å, c = 8.904 Å, α = 91.10 °, β = 95.69 °, γ = 92.35 °
Zn ×1 at 0.3925 0.2841 0.0098; neighbours 5 O at 1.98–2.32 Å
Zn ×1 at 0.3907 0.0866 0.5186; neighbours 4 O at 1.96–2.31 Å
Zn ×1 at 0.6628 0.6567 0.9483; neighbours 5 O at 2.00–2.27 Å
Zn ×1 at 0.6601 0.8603 0.4342; neighbours 4 O at 1.98–2.08 Å
B ×1 at 0.4732 0.0587 0.2236; neighbours 4 O at 1.41–1.60 Å
B ×1 at 0.1117 0.4133 0.7388; neighbours 4 O at 1.41–1.58 Å
B ×1 at 0.8894 0.8883 0.7672; neighbours 4 O at 1.43–1.54 Å
B ×1 at 0.5215 0.5763 0.2516; neighbours 4 O at 1.45–1.52 Å
B ×1 at 0.5416 0.9259 0.7601; neighbours 4 O at 1.42–1.51 Å
B ×1 at 0.8708 0.6254 0.2534; neighbours 4 O at 1.41–1.52 Å
B ×1 at 0.1225 0.0603 0.2511; neighbours 4 O at 1.41–1.54 Å
B ×1 at 0.4790 0.4336 0.7692; neighbours 4 O at 1.40–1.57 Å
B ×1 at 0.2712 0.8394 0.2741; neighbours 3 O at 1.32–1.51 Å
B ×1 at 0.2700 0.6525 0.7226; neighbours 3 O at 1.30–1.55 Å
B ×1 at 0.7599 0.1388 0.7527; neighbours 3 O at 1.32–1.49 Å
B ×1 at 0.7214 0.3697 0.1894; neighbours 3 O at 1.34–1.39 Å
O ×1 at 0.5772 0.0683 0.3683; neighbours 1 B at 1.41 Å, 2 Zn at 1.96–1.98 Å
O ×1 at 0.0386 0.4327 0.9000; neighbours 1 O at 1.31 Å, 1 B at 1.58 Å
O ×1 at 0.8683 0.8110 0.6093; neighbours 1 O at 1.35 Å, 1 B at 1.54 Å, 1 Zn at 2.08 Å
O ×1 at 0.4619 0.6340 0.1006; neighbours 1 B at 1.47 Å, 1 Zn at 2.04 Å
O ×1 at 0.4851 0.8928 0.6053; neighbours 1 B at 1.42 Å, 2 Zn at 1.96–2.06 Å
O ×1 at 0.8858 0.7330 0.1211; neighbours 1 O at 1.48 Å, 1 B at 1.52 Å, 1 Zn at 2.14 Å
O ×1 at 0.0394 0.1843 0.3513; neighbours 1 O at 1.32 Å, 1 B at 1.54 Å
O ×1 at 0.5746 0.4294 0.9154; neighbours 1 B at 1.40 Å, 2 Zn at 1.99–2.03 Å
O ×1 at 0.2875 0.1311 0.1939; neighbours 2 B at 1.41–1.45 Å, 1 Zn at 2.28 Å
O ×1 at 0.2935 0.3430 0.7488; neighbours 2 B at 1.41–1.47 Å
O ×1 at 0.7152 0.8501 0.8359; neighbours 2 B at 1.43–1.50 Å, 1 Zn at 2.00 Å
O ×1 at 0.6968 0.6578 0.3250; neighbours 2 B at 1.45 Å, 1 Zn at 2.02 Å
O ×1 at 0.5770 0.1270 0.0978; neighbours 1 O at 1.45 Å, 1 B at 1.51 Å, 1 Zn at 2.01 Å
O ×1 at 0.9473 0.3273 0.6439; neighbours 1 O at 1.43 Å, 1 B at 1.51 Å
O ×1 at 0.0586 0.8184 0.8542; neighbours 1 O at 1.45 Å, 1 B at 1.49 Å
O ×1 at 0.3701 0.6041 0.3606; neighbours 1 O at 1.46 Å, 1 B at 1.52 Å
O ×1 at 0.3821 0.8900 0.8600; neighbours 1 O at 1.44 Å, 1 B at 1.51 Å
O ×1 at 0.0438 0.6563 0.3666; neighbours 1 O at 1.44 Å, 1 B at 1.50 Å
O ×1 at 0.9916 0.9939 0.1252; neighbours 1 O at 1.43 Å, 1 B at 1.46 Å
O ×1 at 0.6087 0.3698 0.6489; neighbours 1 O at 1.47 Å, 1 B at 1.57 Å
O ×1 at 0.4201 0.8774 0.1983; neighbours 2 B at 1.32–1.60 Å
O ×1 at 0.1109 0.5682 0.6867; neighbours 2 B at 1.30–1.42 Å
O ×1 at 0.9138 0.0531 0.7428; neighbours 2 B at 1.33–1.44 Å
O ×1 at 0.5410 0.4114 0.2250; neighbours 2 B at 1.38–1.45 Å, 1 Zn at 2.32 Å
O ×1 at 0.5791 0.0974 0.7750; neighbours 2 B at 1.32–1.49 Å
O ×1 at 0.8719 0.4735 0.1907; neighbours 2 B at 1.34–1.41 Å
O ×1 at 0.1745 0.9359 0.3566; neighbours 2 B at 1.34–1.47 Å, 1 Zn at 2.31 Å
O ×1 at 0.4502 0.6057 0.7409; neighbours 2 B at 1.32–1.53 Å, 1 Zn at 2.27 Å
O ×1 at 0.2038 0.6702 0.2747; neighbours 2 O at 1.44–1.46 Å, 1 B at 1.51 Å
O ×1 at 0.2205 0.8211 0.7626; neighbours 2 O at 1.44 Å, 1 B at 1.55 Å
O ×1 at 0.7840 0.3091 0.7298; neighbours 2 O at 1.43–1.47 Å, 1 B at 1.49 Å
O ×1 at 0.7538 0.2183 0.1441; neighbours 1 B at 1.39 Å, 1 O at 1.45 Å
O ×1 at 0.1243 0.3548 0.0103; neighbours 1 O at 1.31 Å, 1 Zn at 1.98 Å
O ×1 at 0.1679 0.2239 0.4660; neighbours 1 O at 1.32 Å, 1 Zn at 2.00 Å
O ×1 at 0.8443 0.8913 0.1734; neighbours 2 O at 1.43–1.48 Å
O ×1 at 0.7981 0.6642 0.6261; neighbours 1 O at 1.35 Å
Volume 131.7 Å³ per formula unit, formation energy -430 kcal/mol

# Crystal structures (±1.2 kcal/mol per atom)

### MgH8Cl2O4
Space group Pbcn (No. 60), 60 atoms in the conventional cell
Cell: a = 7.139 Å, b = 8.326 Å, c = 10.993 Å
Mg ×4 at 0.5000 0.6238 0.2500; neighbours 4 O at 2.04 Å, 2 Cl at 2.53 Å
H ×8 at 0.7153 0.5326 0.0629; neighbours 1 O at 0.97 Å
H ×8 at 0.7105 0.7161 0.0622; neighbours 1 O at 0.97 Å
H ×8 at 0.5711 0.9398 0.3031; neighbours 1 O at 0.97 Å
H ×8 at 0.5735 0.3076 0.3016; neighbours 1 O at 0.97 Å
Cl ×8 at 0.2358 0.6232 0.0962; neighbours 1 Mg at 2.53 Å
O ×4 at 0.5000 0.8694 0.2500; neighbours 2 H at 0.97 Å, 1 Mg at 2.04 Å
O ×8 at 0.6975 0.6244 0.1160; neighbours 2 H at 0.97 Å, 1 Mg at 2.04 Å
O ×4 at 0.5000 0.3781 0.2500; neighbours 2 H at 0.97 Å, 1 Mg at 2.05 Å
Volume 163.4 Å³ per formula unit, formation energy -481 kcal/mol

### Li7Co3Mn2O12
Space group P2/m (No. 10), 24 atoms in the conventional cell
Cell: a = 5.143 Å, b = 2.835 Å, c = 14.186 Å, β = 92.05 °
Li ×1 at 0.0000 0.0000 0.5000; neighbours 6 O at 2.11–2.16 Å
Li ×2 at 0.8566 0.5000 0.6708; neighbours 6 O at 1.99–2.25 Å
Li ×2 at 0.6414 0.0000 0.8480; neighbours 5 O at 1.87–2.26 Å
Li ×1 at 0.5000 0.5000 0.0000; neighbours 6 O at 2.09–2.23 Å
Li ×1 at 0.0000 0.0000 0.0000; neighbours 6 O at 2.09–2.14 Å
Mn ×2 at 0.6444 0.0000 0.3353; neighbours 6 O at 1.83–1.98 Å
Co ×1 at 0.5000 0.5000 0.5000; neighbours 6 O at 1.92 Å
Co ×2 at 0.1323 0.5000 0.8469; neighbours 5 O at 1.75–2.12 Å
O ×2 at 0.6445 0.0000 0.5763; neighbours 2 Co at 1.92 Å, 1 Mn at 1.98 Å, 3 Li at 2.16–2.21 Å
O ×2 at 0.5131 0.5000 0.7317; neighbours 2 Mn at 1.87 Å, 3 Li at 1.99–2.26 Å
O ×2 at 0.3258 0.0000 0.9101; neighbours 4 Li at 1.87–2.14 Å, 2 Co at 1.93 Å
O ×2 at 0.1600 0.5000 0.0935; neighbours 1 Co at 1.75 Å, 5 Li at 1.92–2.23 Å
O ×2 at 0.9320 0.0000 0.2629; neighbours 1 Mn at 1.83 Å, 2 Li at 2.00 Å, 2 Co at 2.12 Å
O ×2 at 0.7888 0.5000 0.4174; neighbours 1 Co at 1.92 Å, 2 Mn at 1.96 Å, 3 Li at 2.11–2.25 Å
Volume 206.7 Å³ per formula unit, formation energy -1033 kcal/mol